Bond lengths by coordination number (computed)

bond   neighbours  average length, median (Å)  average length, middle 80% (Å)  crystals  example
Zr–Se  4           2.46                        2.46–2.74                       5         CsCu3ZrSe4
Zr–Se  6           2.69                        2.65–2.72                       29        NiZr2Se4
Zr–Se  7           2.73                        2.71–2.75                       11        K16Zr12Se61
Zr–Se  8           2.78                        2.75–2.81                       6         K16Zr12Se61

* * *

Polymorphs of Zr5Si3 (±7 meV/atom)

A) P6_3/mcm, 151.5 Å³ per formula unit, relative energy 0 meV/atom
   Zr: 5 Si at 2.72–2.98 Å, 10 Zr at 3.32–3.48 Å
   Zr: 8 Zr at 2.77–3.32 Å, 6 Si at 2.82 Å
   Si: 9 Zr at 2.72–2.98 Å
B) Pm, 167.8 Å³ per formula unit, relative energy 450 meV/atom
   Zr: 6 Si at 2.71–2.84 Å, 9 Zr at 3.12–3.73 Å
   Zr: 4 Si at 2.74–2.76 Å, 9 Zr at 3.16–4.14 Å
   Zr: 4 Si at 2.62–2.71 Å, 9 Zr at 3.12–4.14 Å
   Zr: 4 Si at 2.69 Å, 9 Zr at 3.29–3.73 Å
   Zr: 3 Si at 2.75 Å, 10 Zr at 3.13–3.70 Å
   Si: 7 Zr at 2.69–2.75 Å
   Si: 1 Si at 2.35 Å, 7 Zr at 2.69–2.84 Å
   Si: 1 Si at 2.35 Å, 7 Zr at 2.62–2.76 Å

* * *

Crystal structures (±0.03 eV per atom)

Na11Zr8Si7P5O48
Space group P1 (No. 1), 79 atoms in the conventional cell
Cell: a = 9.008 Å, b = 9.010 Å, c = 15.899 Å, α = 105.99 °, β = 90.37 °, γ = 119.97 °
Na: neighbours 5 to 8 O at 2.27–2.97 Å
Zr: neighbours 6 O at 1.96–2.28 Å
Si: neighbours 4 O at 1.60–1.64 Å
P: neighbours 4 O at 1.51–1.55 Å
O: neighbours 0 to 1 P at 1.51–1.55 Å, 1 Zr at 1.96–2.28 Å, 0 to 1 Si at 1.60–1.64 Å, 0 to 3 Na at 2.27–2.97 Å
Volume 1058.4 Å³ per formula unit, formation energy -242.48 eV per formula unit

---

Na3Zr4SiP5O24
Space group P1 (No. 1), 111 atoms in the conventional cell
Cell: a = 8.859 Å, b = 8.890 Å, c = 22.469 Å, α = 89.74 °, β = 89.82 °, γ = 60.13 °
Na: neighbours 6 to 8 O at 2.34–2.94 Å
Zr: neighbours 6 O at 1.94–2.16 Å
Si: neighbours 4 O at 1.60–1.63 Å
P: neighbours 4 O at 1.52–1.54 Å
O: neighbours 0 to 1 P at 1.52–1.54 Å, 1 Zr at 1.94–2.16 Å, 0 to 2 Na at 2.34–2.94 Å, 0 to 1 Si at 1.60–1.63 Å
Volume 511.5 Å³ per formula unit, formation energy -112.94 eV per formula unit

---

Na9Zr8Si4P8O48
Space group P1 (No. 1), 77 atoms in the conventional cell
Cell: a = 8.815 Å, b = 9.228 Å, c = 15.417 Å, α = 105.93 °, β = 90.51 °, γ = 117.65 °
Na: neighbours 4 to 8 O at 2.21–3.05 Å
Zr: neighbours 5 to 7 O at 1.82–2.37 Å
Si: neighbours 3 to 4 O at 1.59–1.69 Å
P: neighbours 3 to 4 O at 1.51–1.61 Å
O: neighbours 0 to 1 P at 1.51–1.61 Å, 1 Zr at 1.82–2.37 Å, 0 to 1 Si at 1.59–1.69 Å, 0 to 2 Na at 2.21–3.05 Å, 0 to 1 O at 1.48–1.50 Å
Volume 1054.4 Å³ per formula unit, formation energy -217.69 eV per formula unit

---

Na9Zr8Si4P8O46
Space group P1 (No. 1), 75 atoms in the conventional cell
Cell: a = 9.014 Å, b = 9.357 Å, c = 13.927 Å, α = 72.33 °, β = 71.49 °, γ = 61.23 °
Na: neighbours 5 to 8 O at 2.10–3.00 Å
Zr: neighbours 6 to 7 O at 1.92–2.46 Å
Si: neighbours 4 O at 1.53–1.71 Å
P: neighbours 3 to 4 O at 1.50–1.77 Å
O: neighbours 0 to 1 Si at 1.53–1.71 Å, 0 to 2 Zr at 1.92–2.46 Å, 0 to 3 Na at 2.10–3.00 Å, 0 to 1 P at 1.50–1.77 Å, 0 to 1 O at 1.47 Å
Volume 960.1 Å³ per formula unit, formation energy -211.79 eV per formula unit